# Relaxed crystal structures (calculated, from a machine-learned potential, ±0.05 eV/atom)

LaAu3
Space group Fm-3m (No. 225), 16 atoms in the conventional cell
Cell: a = 7.002 Å
La ×4 at 0.0000 0.0000 0.0000; neighbours 14 Au at 3.03–3.50 Å, 12 La at 4.95 Å
Au ×8 at 0.2500 0.2500 0.2500; neighbours 4 Au at 3.03 Å, 4 La at 3.03 Å
Au ×4 at 0.5000 0.0000 0.0000; neighbours 8 Au at 3.03 Å, 6 La at 3.50 Å
Volume 85.8 Å³ per formula unit, formation energy -0.545 eV/atom
Same arrangement of atoms: NdAu3

LaAu2
Space group Imma (No. 74), 12 atoms in the conventional cell
Cell: a = 4.739 Å, b = 7.121 Å, c = 8.167 Å
La ×4 at 0.5000 0.2500 0.4664; neighbours 12 Au at 3.20–3.37 Å, 6 La at 3.60–4.74 Å
Au ×8 at 0.0000 0.5366 0.3346; neighbours 4 Au at 2.74–3.04 Å, 6 La at 3.20–3.37 Å
Volume 68.9 Å³ per formula unit, formation energy -0.752 eV/atom

LaAu
Space group Pnma (No. 62), 8 atoms in the conventional cell
Cell: a = 7.501 Å, b = 4.823 Å, c = 5.940 Å
La ×4 at 0.6839 0.7500 0.6465; neighbours 7 Au at 3.15–3.19 Å, 10 La at 3.95–4.82 Å
Au ×4 at 0.5399 0.7500 0.1483; neighbours 2 Au at 3.05 Å, 7 La at 3.15–3.19 Å
Volume 53.7 Å³ per formula unit, formation energy -0.753 eV/atom

LiLaAu2
Space group Fm-3m (No. 225), 16 atoms in the conventional cell
Cell: a = 7.076 Å
Li ×4 at 0.5000 0.0000 0.0000; neighbours 8 Au at 3.06 Å, 6 La at 3.54 Å
La ×4 at 0.0000 0.0000 0.0000; neighbours 8 Au at 3.06 Å, 6 Li at 3.54 Å, 12 La at 5.00 Å
Au ×8 at 0.7500 0.2500 0.7500; neighbours 4 La at 3.06 Å, 4 Li at 3.06 Å
Volume 88.6 Å³ per formula unit, formation energy -0.543 eV/atom

LiLa4AuO8
Space group Cmmm (No. 65), 28 atoms in the conventional cell
Cell: a = 5.733 Å, b = 12.391 Å, c = 5.733 Å
Li ×2 at 0.0000 0.0000 0.0000; neighbours 4 O at 2.05 Å
La ×4 at 0.0000 0.8506 0.5000; neighbours 8 O at 2.38–2.74 Å
La ×4 at 0.5000 0.8511 0.0000; neighbours 8 O at 2.38–2.74 Å
Au ×2 at 0.0000 0.5000 0.5000; neighbours 4 O at 2.01 Å
O ×8 at 0.2500 0.7500 0.2494; neighbours 4 La at 2.38 Å
O ×8 at 0.7474 0.0000 0.7472; neighbours 1 Au at 2.01 Å, 1 Li at 2.05 Å, 4 La at 2.74 Å
Volume 203.6 Å³ per formula unit, formation energy -3.002 eV/atom

MgLaAu2
Space group R-3m (No. 166), 12 atoms in the conventional cell
Cell: a = 4.685 Å, c = 14.328 Å
La ×3 at 0.3333 0.6667 0.1667; neighbours 8 Au at 3.10–3.18 Å, 6 Mg at 3.61 Å, 6 La at 4.69 Å
Mg ×3 at 0.0000 0.0000 0.0000; neighbours 6 Au at 2.80 Å, 6 La at 3.61 Å
Au ×6 at 0.3333 0.6667 0.9505; neighbours 3 Mg at 2.80 Å, 3 Au at 3.05 Å, 4 La at 3.10–3.18 Å
Volume 90.8 Å³ per formula unit, formation energy -0.688 eV/atom
Same arrangement of atoms: YAu2Al

MgLaAu
Space group P-62m (No. 189), 9 atoms in the conventional cell
Cell: a = 7.817 Å, c = 4.196 Å
La ×3 at 0.5841 0.0000 0.0000; neighbours 5 Au at 3.15–3.25 Å, 6 Mg at 3.43–3.52 Å, 6 La at 4.07–4.20 Å
Mg ×3 at 0.2375 0.0000 0.5000; neighbours 4 Au at 2.80–3.05 Å, 2 Mg at 3.21 Å, 6 La at 3.43–3.52 Å
Au ×2 at 0.3333 0.6667 0.5000; neighbours 3 Mg at 3.05 Å, 6 La at 3.15 Å
Au ×1 at 0.0000 0.0000 0.0000; neighbours 6 Mg at 2.80 Å, 3 La at 3.25 Å
Volume 74.0 Å³ per formula unit, formation energy -0.628 eV/atom
Same arrangement of atoms: MgErPd, PrPdCd, LaPdIn, NdPdIn

NaLaAu2
Space group Fm-3m (No. 225), 16 atoms in the conventional cell
Cell: a = 7.211 Å
Na ×4 at 0.5000 0.5000 0.5000; neighbours 8 Au at 3.12 Å, 6 La at 3.61 Å
La ×4 at 0.0000 0.0000 0.0000; neighbours 8 Au at 3.12 Å, 6 Na at 3.61 Å, 12 La at 5.10 Å
Au ×8 at 0.2500 0.2500 0.2500; neighbours 4 La at 3.12 Å, 4 Na at 3.12 Å
Volume 93.7 Å³ per formula unit, formation energy -0.492 eV/atom
Same arrangement of atoms: PaCu2Sn, MgPmAu2

* * *

# Relaxed crystal structures (±0.7 kcal/mol per atom)

### LaAuO2
Space group P6_3/mmc (No. 194), 8 atoms in the conventional cell
Cell: a = 3.859 Å, c = 11.869 Å
La ×2 at 0.0000 0.0000 0.5000
Au ×2 at 0.3333 0.6667 0.2500
O ×4 at 0.3333 0.6667 0.0820
Volume 76.5 Å³ per formula unit, formation energy -214 kcal/mol
Same arrangement of atoms: AgLaO2, CuYO2, CuHoO2

### LaAuO3
Space group Pbcm (No. 57), 20 atoms in the conventional cell
Cell: a = 4.019 Å, b = 13.010 Å, c = 5.679 Å
La ×4 at 0.2644 0.5820 0.2500
Au ×4 at 0.0701 0.3292 0.2500
O ×4 at 0.1734 0.7500 0.0000
O ×8 at 0.7447 0.5797 0.9935
Volume 74.2 Å³ per formula unit, formation energy -239 kcal/mol